Crystal structures (calculated, ±0.07 eV/atom)

### Cr4O3F9
Space group P1 (No. 1), 16 atoms in the conventional cell
Cell: a = 4.745 Å, b = 4.842 Å, c = 9.487 Å, α = 82.56 °, β = 76.02 °, γ = 61.21 °
Cr ×1 at 0.4952 0.9982 0.2482; neighbours 4 F at 1.88–1.93 Å, 2 O at 1.95–1.97 Å
Cr ×1 at 0.0052 0.0140 0.4928; neighbours 1 O at 1.68 Å, 5 F at 1.87–2.01 Å
Cr ×1 at 0.5025 0.0025 0.7523; neighbours 5 F at 1.88–1.93 Å, 1 O at 1.95 Å
Cr ×1 at 0.9720 0.9835 0.9975; neighbours 2 O at 1.62–1.67 Å, 4 F at 1.90–2.06 Å
O ×1 at 0.9099 0.7236 0.1180; neighbours 2 Cr at 1.67–1.97 Å
O ×1 at 0.7667 0.0235 0.8758; neighbours 2 Cr at 1.62–1.95 Å
O ×1 at 0.0941 0.2733 0.3809; neighbours 2 Cr at 1.68–1.95 Å
F ×1 at 0.2498 0.9829 0.6288; neighbours 2 Cr at 1.88–1.91 Å
F ×1 at 0.3862 0.7031 0.3727; neighbours 2 Cr at 1.91 Å
F ×1 at 0.6132 0.2914 0.1255; neighbours 2 Cr at 1.90–1.93 Å
F ×1 at 0.8908 0.7153 0.6308; neighbours 2 Cr at 1.89–2.01 Å
F ×1 at 0.2466 0.0172 0.1162; neighbours 2 Cr at 1.88–1.99 Å
F ×1 at 0.3922 0.7122 0.8825; neighbours 2 Cr at 1.92 Å
F ×1 at 0.6092 0.2896 0.6207; neighbours 2 Cr at 1.92 Å
F ×1 at 0.1215 0.2897 0.8744; neighbours 2 Cr at 1.88–2.06 Å
F ×1 at 0.7449 0.9801 0.3831; neighbours 2 Cr at 1.87–1.91 Å
Volume 185.4 Å³ per formula unit, formation energy −2.453 eV/atom

### KMg14Ti
Space group Amm2 (No. 38), 32 atoms in the conventional cell
Cell: a = 10.344 Å, b = 6.607 Å, c = 11.168 Å
K ×2 at 0.0000 0.0000 0.8268; neighbours 10 Mg at 3.23–3.30 Å, 2 Ti at 3.31 Å
Mg ×2 at 0.5000 0.5000 0.8350; neighbours 12 Mg at 3.13–3.30 Å
Mg ×2 at 0.5000 0.0000 0.8352; neighbours 12 Mg at 3.15–3.30 Å
Mg ×4 at 0.0000 0.2519 0.5792; neighbours 2 Ti at 3.09–3.40 Å, 8 Mg at 3.14–3.33 Å, 2 K at 3.23–3.26 Å
Mg ×4 at 0.5000 0.2569 0.5851; neighbours 12 Mg at 3.10–3.40 Å
Mg ×8 at 0.2540 0.2397 0.4163; neighbours 10 Mg at 3.13–3.44 Å, 1 Ti at 3.17 Å, 1 K at 3.30 Å
Mg ×4 at 0.2381 0.5000 0.6727; neighbours 1 Ti at 3.13 Å, 11 Mg at 3.14–3.34 Å
Mg ×4 at 0.2622 0.0000 0.6594; neighbours 11 Mg at 3.10–3.35 Å, 1 K at 3.29 Å
Ti ×2 at 0.0000 0.5000 0.8458; neighbours 10 Mg at 3.09–3.40 Å, 2 K at 3.31 Å
Volume 381.6 Å³ per formula unit, formation energy 0.171 eV/atom

### NiAl
Space group Pm-3m (No. 221), 2 atoms in the conventional cell
Cell: a = 2.874 Å
Al ×1 at 0.5000 0.5000 0.5000; neighbours 8 Ni at 2.49 Å, 6 Al at 2.87 Å
Ni ×1 at 0.0000 0.0000 0.0000; neighbours 8 Al at 2.49 Å, 6 Ni at 2.87 Å
Volume 23.7 Å³ per formula unit, formation energy −0.666 eV/atom

### MgHoGa
Space group P-62m (No. 189), 9 atoms in the conventional cell
Cell: a = 7.222 Å, c = 4.369 Å
Ho ×3 at 0.5749 0.0000 0.0000; neighbours 5 Ga at 3.07 Å, 6 Mg at 3.23–3.45 Å, 6 Ho at 3.73–4.37 Å
Mg ×3 at 0.2446 0.0000 0.5000; neighbours 4 Ga at 2.78–2.81 Å, 2 Mg at 3.06 Å, 6 Ho at 3.23–3.45 Å
Ga ×2 at 0.3333 0.6667 0.5000; neighbours 3 Mg at 2.78 Å, 6 Ho at 3.07 Å
Ga ×1 at 0.0000 0.0000 0.0000; neighbours 6 Mg at 2.81 Å, 3 Ho at 3.07 Å
Volume 65.8 Å³ per formula unit, formation energy −0.552 eV/atom

### UHfC2
Space group R-3m (No. 166), 12 atoms in the conventional cell
Cell: a = 3.373 Å, c = 16.773 Å
Hf ×3 at 0.3333 0.6667 0.6667; neighbours 6 C at 2.37 Å, 6 Hf at 3.37 Å, 6 U at 3.41 Å
U ×3 at 0.0000 0.0000 0.5000; neighbours 6 C at 2.43 Å, 6 U at 3.37 Å, 6 Hf at 3.41 Å
C ×6 at 0.6667 0.3333 0.5865; neighbours 3 Hf at 2.37 Å, 3 U at 2.43 Å
Volume 55.1 Å³ per formula unit, formation energy −0.769 eV/atom

### Mg6Ni16Si7
Space group Fm-3m (No. 225), 116 atoms in the conventional cell
Cell: a = 11.259 Å
Mg ×24 at 0.0000 0.0000 0.7048; neighbours 8 Ni at 2.71–2.74 Å, 4 Si at 2.86 Å, 4 Mg at 3.26 Å
Si ×24 at 0.7500 0.2500 0.5000; neighbours 8 Ni at 2.30–2.49 Å, 4 Mg at 2.86 Å
Si ×4 at 0.0000 0.0000 0.0000; neighbours 8 Ni at 2.30 Å
Ni ×32 at 0.8318 0.1682 0.3318; neighbours 3 Si at 2.30 Å, 6 Ni at 2.54–2.60 Å, 3 Mg at 2.71 Å
Ni ×32 at 0.1179 0.3821 0.6179; neighbours 4 Si at 2.30–2.49 Å, 6 Ni at 2.54–2.65 Å, 3 Mg at 2.74 Å
Volume 356.8 Å³ per formula unit, formation energy −0.526 eV/atom